# Relaxed crystal structure (calculated, ±0.7 kcal/mol per atom)

Hf6CCl14
Space group Cmce (No. 64), 84 atoms in the conventional cell
Cell: a = 13.852 Å, b = 12.435 Å, c = 11.318 Å
Hf ×16 at 0.8842 0.4298 0.3834; neighbours 1 C at 2.25 Å, 5 Cl at 2.47–2.62 Å
Hf ×8 at 0.5000 0.6472 0.1073; neighbours 1 C at 2.20 Å, 5 Cl at 2.49–2.82 Å
C ×4 at 0.0000 0.5000 0.5000; neighbours 6 Hf at 2.20–2.25 Å
Cl ×16 at 0.3752 0.5883 0.2514; neighbours 2 Hf at 2.49 Å
Cl ×16 at 0.3749 0.7551 0.4917; neighbours 2 Hf at 2.49 Å
Cl ×8 at 0.7500 0.3452 0.2500; neighbours 2 Hf at 2.62 Å
Cl ×8 at 0.7470 0.5000 0.5000; neighbours 2 Hf at 2.47 Å
Cl ×8 at 0.5000 0.8418 0.2355; neighbours 3 Hf at 2.56–2.82 Å
Volume 487.4 Å³ per formula unit, formation energy -963 kcal/mol

* * *

# Relaxed crystal structure (±0.03 eV per atom)

KHgC2N2ClO
Space group Cmcm (No. 63), 32 atoms in the conventional cell
Cell: a = 4.319 Å, b = 17.545 Å, c = 8.579 Å
K ×4; neighbours 2 O at 2.81 Å, 6 N at 2.93–2.97 Å
Hg ×4; neighbours 2 C at 2.04 Å, 4 Cl at 3.05 Å
C ×8; neighbours 1 N at 1.16 Å, 1 Hg at 2.04 Å
N ×8; neighbours 1 C at 1.16 Å, 3 K at 2.93–2.97 Å
Cl ×4; neighbours 4 Hg at 3.05 Å
O ×4; neighbours 2 K at 2.81 Å
Volume 162.5 Å³ per formula unit, formation energy 0.55 eV per formula unit